# Crystal structures of Na3CaTiP3O12 (computed, ±3 kcal/mol)

1) Cc, 249.1 Å³ per formula unit, energy above the lowest 0.0 kcal/mol; a = 15.272 Å, b = 8.973 Å, c = 21.856 Å, β = 93.4 °
   Na: 5 to 9 O at 2.22–3.04 Å
   Ca: 6 to 7 O at 2.15–2.90 Å
   Ti: 5 to 6 O at 1.81–2.08 Å
   P: 4 O at 1.48–1.63 Å
   O: 1 P at 1.48–1.63 Å, 0 to 1 Ca at 2.15–2.90 Å, 0 to 3 Na at 2.22–3.04 Å, 0 to 1 Ti at 1.81–2.08 Å
2) Cc, 247.4 Å³ per formula unit, energy above the lowest 5.8 kcal/mol; a = 15.226 Å, b = 8.886 Å, c = 8.805 Å, β = 123.8 °
   Na: 6 to 8 O at 2.27–2.89 Å
   Ca: 6 O at 2.13–2.36 Å
   Ti: 6 O at 1.84–2.20 Å
   P: 4 O at 1.48–1.62 Å
   O: 1 P at 1.48–1.62 Å, 0 to 3 Na at 2.27–2.89 Å, 0 to 1 Ca at 2.13–2.36 Å, 0 to 1 Ti at 1.84–2.20 Å

# Relaxed crystal structure (±0.7 kcal/mol per atom)

### Na10Ca4Ti4Si5S7O48
Space group P1 (No. 1), 234 atoms in the conventional cell
Cell: a = 8.927 Å, b = 15.520 Å, c = 22.375 Å, α = 92.85 °, β = 92.46 °, γ = 90.71 °
Na: neighbours 5 to 8 O at 2.16–3.03 Å
Ca: neighbours 6 to 7 O at 2.19–2.85 Å
Ti: neighbours 5 to 6 O at 1.74–2.63 Å
Si: neighbours 4 O at 1.56–1.75 Å
S: neighbours 4 O at 1.43–1.53 Å
O: neighbours 0 to 1 Si at 1.56–1.75 Å, 0 to 1 Ca at 2.19–2.85 Å, 0 to 3 Na at 2.16–3.03 Å, 0 to 1 S at 1.43–1.53 Å, 0 to 1 Ti at 1.74–2.63 Å
Volume 1031.0 Å³ per formula unit, formation energy -4473 kcal/mol

# Crystal structures of CaTiO3 (±7 meV/atom)

a) I4/mcm, 55.4 Å³ per formula unit, energy above the lowest 17 meV/atom; a = 5.343 Å, c = 7.757 Å
   Ca (0.500, 0.000, 0.250): 12 O at 2.42–3.03 Å
   Ti (0.000, 0.000, 0.500): 6 O at 1.94 Å
   O (0.308, 0.808, 0.000): 2 Ti at 1.94 Å, 4 Ca at 2.42–3.03 Å
   O (0.500, 0.500, 0.250): 2 Ti at 1.94 Å, 4 Ca at 2.67 Å

b) Cmcm, 55.4 Å³ per formula unit, energy above the lowest 11 meV/atom; a = 7.574 Å, b = 7.651 Å, c = 7.642 Å
   Ca (0.500, 0.986, 0.750): 12 O at 2.33–3.03 Å
   Ca (0.500, 0.490, 0.750): 10 O at 2.47–2.86 Å
   Ti (0.250, 0.250, 0.000): 6 O at 1.94 Å
   O (0.706, 0.755, 0.750): 2 Ti at 1.94 Å, 4 Ca at 2.36–3.03 Å
   O (0.500, 0.208, 0.543): 2 Ti at 1.95 Å, 3 Ca at 2.33–2.69 Å
   O (0.206, 0.000, 0.500): 2 Ti at 1.94 Å, 4 Ca at 2.47–2.94 Å

c) Imma, 55.4 Å³ per formula unit, energy above the lowest 12 meV/atom; a = 5.403 Å, b = 7.578 Å, c = 5.416 Å
   Ca (0.500, 0.750, 0.989): 12 O at 2.32–3.09 Å
   Ti (0.000, 0.000, 0.000): 6 O at 1.94 Å
   O (0.250, 0.956, 0.750): 2 Ti at 1.94 Å, 4 Ca at 2.44–2.97 Å
   O (0.000, 0.750, 0.082): 2 Ti at 1.95 Å, 4 Ca at 2.32–3.09 Å

d) R-3, 59.9 Å³ per formula unit, energy above the lowest 53 meV/atom; a = 5.266 Å, c = 14.973 Å
   Ca (0.667, 0.333, 0.696): 6 O at 2.27–2.41 Å
   Ti (0.333, 0.667, 0.817): 6 O at 1.88–2.09 Å
   O (0.055, 0.323, 0.759): 2 Ti at 1.88–2.09 Å, 2 Ca at 2.27–2.41 Å

e) Pnma, 55.2 Å³ per formula unit, energy above the lowest 0 meV/atom; a = 5.430 Å, b = 7.601 Å, c = 5.349 Å
   Ca (0.540, 0.250, 0.508): 10 O at 2.34–3.06 Å
   Ti (0.500, 0.000, 0.000): 6 O at 1.94 Å
   O (0.482, 0.250, 0.075): 2 Ti at 1.94 Å, 4 Ca at 2.34–3.06 Å
   O (0.790, 0.461, 0.790): 2 Ti at 1.95 Å, 3 Ca at 2.36–2.65 Å

f) Pm-3m, 56.6 Å³ per formula unit, energy above the lowest 61 meV/atom; a = 3.839 Å
   Ca (0.000, 0.000, 0.000): 12 O at 2.71 Å
   Ti (0.500, 0.500, 0.500): 6 O at 1.92 Å
   O (0.500, 0.000, 0.500): 2 Ti at 1.92 Å, 4 Ca at 2.71 Å

# Crystal structures of Ca8Mn7TiO23 (±30 kJ/mol)

1) P1, 422.0 Å³ per formula unit, energy above the lowest 0.0 kJ/mol; a = 10.574 Å, b = 10.618 Å, c = 15.033 Å, α = 89.9 °, β = 89.8 °, γ = 89.7 °
   Ca: 8 to 12 O at 2.23–3.14 Å
   Ti: 4 to 6 O at 1.77–2.38 Å
   Mn: 4 to 6 O at 1.79–2.26 Å
   O: 0 to 2 Mn at 1.79–2.26 Å, 2 to 4 Ca at 2.23–3.14 Å, 0 to 2 Ti at 1.77–2.38 Å

2) P4mm, 422.5 Å³ per formula unit, energy above the lowest 161.7 kJ/mol; a = 7.511 Å, c = 7.490 Å
   Ca: 11 to 12 O at 2.54–2.89 Å
   Ti: 5 O at 1.73–1.89 Å
   Mn: 5 to 6 O at 1.83–1.96 Å
   O: 0 to 1 Ti at 1.73–1.89 Å, 1 to 2 Mn at 1.83–1.96 Å, 4 Ca at 2.54–2.89 Å

# Relaxed crystal structure (±0.03 eV per atom)

### CaTiO3
Space group Imma (No. 74), 20 atoms in the conventional cell
Cell: a = 5.403 Å, b = 7.578 Å, c = 5.416 Å
Ca ×4 at 0.5000 0.7500 0.9892
Ti ×4 at 0.0000 0.0000 0.0000
O ×8 at 0.2500 0.9557 0.7500
O ×4 at 0.0000 0.7500 0.0819
Volume 55.4 Å³ per formula unit, formation energy -17.21 eV per formula unit

# Crystal structures of Ca8Mn5Ti3O20 (±6 kcal/mol)

1) P1, 464.8 Å³ per formula unit, energy above the lowest 0.0 kcal/mol; a = 10.991 Å, b = 11.117 Å, c = 15.223 Å, α = 89.8 °, β = 89.2 °, γ = 88.7 °
   Ca: 6 to 9 O at 2.20–3.11 Å
   Ti: 4 to 6 O at 1.75–2.59 Å
   Mn: 4 to 6 O at 1.82–2.51 Å
   O: 0 to 2 Mn at 1.82–2.51 Å, 2 to 4 Ca at 2.20–3.11 Å, 0 to 2 Ti at 1.75–2.59 Å
2) P1, 461.7 Å³ per formula unit, energy above the lowest 10.2 kcal/mol; a = 7.544 Å, b = 7.807 Å, c = 7.847 Å, α = 88.9 °, β = 87.6 °, γ = 89.8 °
   Ca: 6 to 8 O at 2.28–3.14 Å
   Ti: 4 to 5 O at 1.75–2.10 Å
   Mn: 5 to 6 O at 1.85–2.37 Å
   O: 0 to 2 Ti at 1.75–2.10 Å, 2 to 4 Ca at 2.28–3.14 Å, 0 to 2 Mn at 1.85–2.37 Å

# Crystal structures of Ca2Ti3O8 (±8 kJ/mol)

A) C2/m, 158.3 Å³ per formula unit, relative energy 0.0 kJ/mol; a = 11.106 Å, b = 6.045 Å, c = 5.033 Å, β = 110.5 °
   Ca (0.225, 0.500, 0.162): 6 O at 2.29–2.41 Å
   Ti (0.000, 0.000, 0.000): 6 O at 1.95 Å
   Ti (0.000, 0.734, 0.500): 6 O at 1.89–2.10 Å, 1 Ti at 2.83 Å
   O (0.396, 0.000, 0.547): 2 Ti at 1.89 Å, 1 Ca at 2.31 Å
   O (0.401, 0.500, 0.595): 3 Ti at 1.95–2.10 Å, 1 Ca at 2.36 Å
   O (0.104, 0.220, 0.893): 2 Ti at 1.93–1.95 Å, 2 Ca at 2.29–2.41 Å

B) P6_3mc, 164.0 Å³ per formula unit, relative energy 143.2 kJ/mol; a = 6.022 Å, c = 10.444 Å
   Ca (0.333, 0.667, 0.524): 6 O at 2.31–2.36 Å
   Ca (0.333, 0.667, 0.930): 4 O at 2.15–2.24 Å
   Ti (0.837, 0.163, 0.745): 6 O at 1.91–2.06 Å
   O (0.156, 0.312, 0.655): 2 Ti at 1.91 Å, 1 Ca at 2.31 Å
   O (0.477, 0.954, 0.350): 2 Ti at 1.98 Å, 2 Ca at 2.15–2.36 Å
   O (0.000, 0.000, 0.845): 3 Ti at 1.99 Å
   O (0.667, 0.333, 0.645): 3 Ti at 2.06 Å, 1 Ca at 2.24 Å

# Crystal structures of Ca8Mn6Ti2O21 (±20 kJ/mol)

A) P1, 440.5 Å³ per formula unit, energy above the lowest 0.0 kJ/mol
   Ca: 7 to 10 O at 2.27–3.13 Å
   Ti: 5 O at 1.78–2.07 Å
   Mn: 5 to 6 O at 1.86–2.19 Å
   O: 0 to 2 Ti at 1.78–2.07 Å, 0 to 2 Mn at 1.86–2.19 Å, 2 to 4 Ca at 2.27–3.13 Å

B) P1, 445.3 Å³ per formula unit, energy above the lowest 44.8 kJ/mol
   Ca: 7 to 11 O at 2.24–3.12 Å
   Ti: 4 to 6 O at 1.75–2.78 Å
   Mn: 4 to 6 O at 1.82–2.40 Å
   O: 0 to 2 Mn at 1.82–2.40 Å, 2 to 4 Ca at 2.24–3.12 Å, 0 to 2 Ti at 1.75–2.78 Å